Crystal structure (calculated, ±3 kJ/mol per atom)

Cs2LiSbCl6
Space group Fm-3m (No. 225), 40 atoms in the conventional cell
Cell: a = 10.363 Å
Cs ×8 at 0.2500 0.7500 0.2500
Li ×4 at 0.0000 0.0000 0.5000
Sb ×4 at 0.5000 0.0000 0.5000
Cl ×24 at 0.2535 0.5000 0.5000
Volume 278.2 Å³ per formula unit, formation energy -1734 kJ/mol